## Relaxed crystal structures (calculated, ±1.2 kcal/mol per atom)

MgCuMnO2
Space group Cm (No. 8), 10 atoms in the conventional cell
Cell: a = 5.467 Å, b = 3.054 Å, c = 7.824 Å, β = 102.11 °
Mg ×2; neighbours 3 O at 2.00 Å
Mn ×2; neighbours 6 O at 1.99–2.64 Å
Cu ×2; neighbours 1 O at 1.91 Å
O ×2; neighbours 1 Cu at 1.91 Å, 3 Mn at 1.99 Å
O ×2; neighbours 3 Mg at 2.00 Å, 3 Mn at 2.36–2.64 Å
Volume 63.9 Å³ per formula unit, formation energy -175 kcal/mol

Li4AlCr3O8
Space group C2/m (No. 12), 32 atoms in the conventional cell
Cell: a = 10.055 Å, b = 5.739 Å, c = 4.967 Å, β = 109.22 °
Li ×4; neighbours 6 O at 2.10 Å
Li ×4; neighbours 6 O at 2.09–2.16 Å
Al ×2; neighbours 6 O at 1.91 Å
Cr ×4; neighbours 6 O at 1.98 Å
Cr ×2; neighbours 6 O at 1.98 Å
O ×4; neighbours 1 Al at 1.91 Å, 2 Cr at 1.98 Å, 3 Li at 2.10–2.16 Å
O ×4; neighbours 3 Cr at 1.98 Å, 3 Li at 2.10 Å
O ×8; neighbours 1 Al at 1.92 Å, 2 Cr at 1.98 Å, 3 Li at 2.09–2.16 Å
Volume 135.3 Å³ per formula unit, formation energy -953 kcal/mol

FeN2Cl5O
Space group P2_1/c (No. 14), 36 atoms in the conventional cell
Cell: a = 7.031 Å, b = 10.790 Å, c = 11.497 Å, β = 118.56 °
Fe ×4; neighbours 1 N at 1.90 Å, 1 O at 2.07 Å, 3 Cl at 2.17 Å
N ×4; neighbours 1 Cl at 1.47 Å
N ×4; neighbours 1 Cl at 1.57 Å, 1 Fe at 1.90 Å
Cl ×4; neighbours 2 N at 1.47–1.57 Å
Cl ×4; neighbours 1 Fe at 2.17 Å
Cl ×4; neighbours 1 Fe at 2.18 Å
Cl ×4; neighbours 1 O at 1.57 Å
Cl ×4; neighbours 1 Fe at 2.18 Å
O ×4; neighbours 1 Cl at 1.57 Å, 1 Fe at 2.07 Å
Volume 191.5 Å³ per formula unit, formation energy 100 kcal/mol

LiVOF3
Space group P1 (No. 1), 24 atoms in the conventional cell
Cell: a = 5.926 Å, b = 6.771 Å, c = 7.614 Å, α = 66.47 °, β = 86.36 °, γ = 85.62 °
Li ×1; neighbours 3 F at 1.82–1.92 Å, 1 O at 2.36 Å
Li ×1; neighbours 3 F at 1.83–2.11 Å, 2 O at 2.03–2.15 Å
Li ×1; neighbours 4 F at 1.86–1.98 Å
Li ×1; neighbours 4 F at 1.85–2.17 Å, 1 O at 2.21 Å
V ×1; neighbours 2 O at 1.62–2.10 Å, 3 F at 1.80–1.97 Å
V ×1; neighbours 2 O at 1.62–2.36 Å, 4 F at 1.87–1.97 Å
V ×1; neighbours 1 O at 1.63 Å, 4 F at 1.82–1.95 Å
V ×1; neighbours 2 O at 1.59–2.27 Å, 4 F at 1.92–2.02 Å
O ×1; neighbours 2 V at 1.63–2.10 Å, 1 Li at 2.36 Å
O ×1; neighbours 2 V at 1.62–2.36 Å, 1 Li at 2.21 Å
O ×1; neighbours 2 V at 1.62–2.27 Å, 1 Li at 2.15 Å
O ×1; neighbours 1 V at 1.59 Å, 1 Li at 2.03 Å
F ×1; neighbours 2 Li at 1.88–2.11 Å, 1 V at 1.90 Å
F ×1; neighbours 1 V at 1.83 Å, 1 Li at 1.88 Å
F ×1; neighbours 2 V at 1.95–1.97 Å
F ×1; neighbours 1 V at 1.84 Å, 1 Li at 1.87 Å
F ×1; neighbours 2 Li at 1.86–2.17 Å, 1 V at 1.90 Å
F ×1; neighbours 2 Li at 1.90–1.92 Å, 1 V at 1.93 Å
F ×1; neighbours 1 V at 1.92 Å, 2 Li at 1.93–2.02 Å
F ×1; neighbours 1 Li at 1.85 Å, 1 V at 1.87 Å
F ×1; neighbours 2 V at 1.95–1.97 Å
F ×1; neighbours 2 V at 1.95–2.02 Å, 1 Li at 1.98 Å
F ×1; neighbours 1 Li at 1.82 Å, 1 V at 1.82 Å
F ×1; neighbours 1 V at 1.80 Å, 1 Li at 1.83 Å
Volume 69.8 Å³ per formula unit, formation energy -401 kcal/mol

Li2ReN2
Space group P-3m1 (No. 164), 5 atoms in the conventional cell
Cell: a = 2.899 Å, c = 7.778 Å
Li ×2; neighbours 3 N at 1.96 Å
Re ×1; neighbours 6 N at 2.10 Å
N ×2; neighbours 3 Li at 1.96 Å, 3 Re at 2.10 Å
Volume 56.6 Å³ per formula unit, formation energy -27 kcal/mol

SbF6
Space group P2_12_12_1 (No. 19), 56 atoms in the conventional cell
Cell: a = 8.192 Å, b = 9.817 Å, c = 11.082 Å
Sb ×4; neighbours 5 F at 1.84–1.89 Å
Sb ×4; neighbours 6 F at 1.84–2.27 Å
F ×4
F ×4; neighbours 2 Sb at 1.89–2.27 Å
F ×4; neighbours 1 Sb at 1.84 Å
F ×4; neighbours 1 Sb at 1.84 Å
F ×4
F ×4; neighbours 1 Sb at 1.84 Å
F ×4; neighbours 1 Sb at 1.84 Å
F ×4; neighbours 1 Sb at 1.85 Å
F ×4; neighbours 1 Sb at 1.86 Å
F ×4; neighbours 1 Sb at 1.84 Å
F ×4; neighbours 1 Sb at 1.85 Å
F ×4; neighbours 1 Sb at 1.85 Å
Volume 111.4 Å³ per formula unit, formation energy -313 kcal/mol